## Relaxed crystal structure (computed, ±0.05 eV/atom)

### MgLu4Ge4
Space group Pnma (No. 62), 36 atoms in the conventional cell
Cell: a = 6.991 Å, b = 14.314 Å, c = 7.496 Å
Lu ×8 at 0.8350 0.3738 0.1761; neighbours 6 Ge at 2.75–2.98 Å, 2 Mg at 3.24–3.32 Å, 8 Lu at 3.52–3.98 Å
Lu ×8 at 0.5048 0.9073 0.1812; neighbours 7 Ge at 2.88–3.13 Å, 2 Mg at 3.42–3.46 Å, 9 Lu at 3.52–4.50 Å
Mg ×4 at 0.6650 0.2500 0.5149; neighbours 5 Ge at 2.68–3.10 Å, 8 Lu at 3.24–3.46 Å
Ge ×4 at 0.5293 0.2500 0.0945; neighbours 1 Ge at 2.55 Å, 1 Mg at 2.68 Å, 6 Lu at 2.82–3.07 Å
Ge ×8 at 0.6764 0.4648 0.4641; neighbours 1 Ge at 2.72 Å, 7 Lu at 2.75–3.13 Å, 1 Mg at 3.10 Å
Ge ×4 at 0.7940 0.2500 0.8596; neighbours 1 Ge at 2.55 Å, 2 Mg at 2.74–2.76 Å, 6 Lu at 2.97–3.09 Å
Volume 187.5 Å³ per formula unit, formation energy −0.849 eV/atom

---

## Relaxed crystal structures (±5 kJ/mol per atom)

MgLu2GeO6
Space group Fm-3m (No. 225), 40 atoms in the conventional cell
Cell: a = 7.453 Å
Lu ×8 at 0.7500 0.7500 0.2500; neighbours 12 O at 2.64 Å
Mg ×4 at 0.0000 0.0000 0.0000; neighbours 6 O at 1.91 Å
Ge ×4 at 0.0000 0.5000 0.0000; neighbours 6 O at 1.82 Å
O ×24 at 0.7562 0.5000 0.0000; neighbours 1 Ge at 1.82 Å, 1 Mg at 1.91 Å, 4 Lu at 2.64 Å
Volume 103.5 Å³ per formula unit, formation energy -2831 kJ/mol
Same arrangement of atoms: Sr2CaOsO6, Cs2NaPrF6, K2AgPrI6, Cs2TlHgF6

---

Lu4MnGe8
Space group Pmm2 (No. 25), 13 atoms in the conventional cell
Cell: a = 3.887 Å, b = 4.023 Å, c = 15.852 Å
Lu ×1 at 0.0000 0.0000 0.0963; neighbours 10 Ge at 2.88–3.20 Å, 1 Mn at 3.52 Å, 6 Lu at 3.74–4.02 Å
Lu ×1 at 0.0000 0.5000 0.6122; neighbours 10 Ge at 2.87–3.04 Å, 6 Lu at 3.87–4.02 Å
Lu ×1 at 0.5000 0.5000 0.4009; neighbours 10 Ge at 2.99–3.38 Å, 4 Mn at 3.09 Å, 6 Lu at 3.87–4.02 Å
Lu ×1 at 0.5000 0.0000 0.8950; neighbours 10 Ge at 2.88–3.12 Å, 6 Lu at 3.74–4.02 Å
Mn ×1 at 0.0000 0.0000 0.3181; neighbours 5 Ge at 2.38–2.43 Å, 5 Lu at 3.09–3.52 Å
Ge ×1 at 0.0000 0.0000 0.4682; neighbours 1 Mn at 2.38 Å, 2 Ge at 2.55 Å, 6 Lu at 2.99–3.04 Å
Ge ×1 at 0.0000 0.5000 0.9390; neighbours 2 Ge at 2.58 Å, 6 Lu at 2.88–3.20 Å
Ge ×1 at 0.5000 0.5000 0.0457; neighbours 2 Ge at 2.58 Å, 6 Lu at 2.91–3.12 Å
Ge ×1 at 0.5000 0.0000 0.5724; neighbours 2 Ge at 2.55 Å, 6 Lu at 2.87–3.38 Å
Ge ×1 at 0.0000 0.5000 0.2325; neighbours 2 Mn at 2.43 Å, 4 Ge at 2.80 Å, 4 Lu at 2.95–3.30 Å
Ge ×1 at 0.0000 0.0000 0.7511; neighbours 4 Ge at 2.80 Å, 4 Lu at 2.98–3.00 Å
Ge ×1 at 0.5000 0.0000 0.2301; neighbours 2 Mn at 2.39 Å, 4 Ge at 2.80 Å, 4 Lu at 2.88–3.37 Å
Ge ×1 at 0.5000 0.5000 0.7565; neighbours 4 Ge at 2.80 Å, 4 Lu at 2.98–3.00 Å
Volume 247.9 Å³ per formula unit, formation energy -704 kJ/mol

---

LuMn2Ge2
Space group I4/mmm (No. 139), 10 atoms in the conventional cell
Cell: a = 3.894 Å, c = 10.775 Å
Lu ×2 at 0.5000 0.5000 0.5000; neighbours 8 Ge at 3.02 Å, 8 Mn at 3.32 Å, 4 Lu at 3.89 Å
Mn ×4 at 0.5000 0.0000 0.7500; neighbours 4 Ge at 2.43 Å, 4 Mn at 2.75 Å, 4 Lu at 3.32 Å
Ge ×4 at 0.0000 0.0000 0.6149; neighbours 4 Mn at 2.43 Å, 1 Ge at 2.48 Å, 4 Lu at 3.02 Å
Volume 81.7 Å³ per formula unit, formation energy -266 kJ/mol
Same arrangement of atoms: HoFe2Ge2, DyCr2Si2, PrFe2Ge2, SrMg2In2

---

LuMnGe2
Space group Cmmm (No. 65), 48 atoms in the conventional cell
Cell: a = 5.417 Å, b = 18.348 Å, c = 8.124 Å
Lu ×8 at 0.5000 0.9065 0.2519; neighbours 8 Ge at 2.84–2.97 Å, 4 Mn at 3.17–3.21 Å, 5 Lu at 3.43–4.09 Å
Lu ×4 at 0.5000 0.6389 0.5000; neighbours 7 Ge at 2.81–2.95 Å, 6 Mn at 3.17–3.27 Å, 4 Lu at 3.48 Å
Mn ×8 at 0.7500 0.7500 0.7482; neighbours 6 Ge at 2.57–2.59 Å, 2 Mn at 2.71 Å, 4 Lu at 3.17 Å
Mn ×4 at 0.0000 0.0000 0.2479; neighbours 6 Ge at 2.45–2.64 Å, 6 Lu at 3.21–3.27 Å
Ge ×4 at 0.5000 0.7977 0.5000; neighbours 4 Mn at 2.58 Å, 5 Lu at 2.84–2.95 Å
Ge ×8 at 0.0000 0.8625 0.1535; neighbours 1 Ge at 2.49 Å, 3 Mn at 2.59–2.64 Å, 3 Lu at 2.81–2.94 Å
Ge ×4 at 0.7420 0.0000 0.0000; neighbours 2 Mn at 2.45 Å, 2 Ge at 2.62–2.80 Å, 4 Lu at 2.97 Å
Ge ×4 at 0.7424 0.0000 0.5000; neighbours 2 Mn at 2.48 Å, 2 Ge at 2.63–2.79 Å, 6 Lu at 2.91–2.95 Å
Ge ×4 at 0.5000 0.7923 0.0000; neighbours 4 Mn at 2.57 Å, 2 Lu at 2.93 Å
Volume 67.3 Å³ per formula unit, formation energy -221 kJ/mol